Relaxed crystal structures (calculated, machine-learned potential, ±1.2 kcal/mol per atom)

Ca10B6Ge16O51
Space group Pba2 (No. 32), 166 atoms in the conventional cell
Cell: a = 15.052 Å, b = 26.265 Å, c = 4.700 Å
Ca ×4 at 0.8619 0.8542 0.5054; neighbours 8 O at 2.26–3.14 Å
Ca ×4 at 0.2543 0.9245 0.5368; neighbours 8 O at 2.28–3.01 Å
Ca ×4 at 0.3840 0.7957 0.5185; neighbours 8 O at 2.44–2.60 Å
Ca ×4 at 0.1467 0.7235 0.5201; neighbours 8 O at 2.34–2.58 Å
Ca ×4 at 0.5072 0.9013 0.5067; neighbours 8 O at 2.27–3.01 Å
Ge ×4 at 0.0411 0.9223 0.0267; neighbours 4 O at 1.75–1.76 Å
Ge ×4 at 0.0807 0.8461 0.5271; neighbours 6 O at 1.85–1.88 Å
Ge ×4 at 0.2149 0.8231 0.0313; neighbours 4 O at 1.73–1.76 Å
Ge ×4 at 0.7155 0.9507 0.5254; neighbours 6 O at 1.87–1.91 Å
Ge ×4 at 0.9910 0.7844 0.0192; neighbours 4 O at 1.73–1.76 Å
Ge ×4 at 0.8531 0.9748 0.0232; neighbours 4 O at 1.75 Å
Ge ×4 at 0.6886 0.8704 0.0253; neighbours 4 O at 1.73–1.76 Å
Ge ×4 at 0.3926 0.9941 0.0184; neighbours 4 O at 1.75–1.80 Å
B ×4 at 0.7993 0.7772 0.0575; neighbours 4 O at 1.38–1.56 Å
B ×4 at 0.0197 0.6781 0.9865; neighbours 4 O at 1.39–1.53 Å
B ×4 at 0.3763 0.8811 0.9963; neighbours 4 O at 1.39–1.58 Å
O ×4 at 0.9829 0.8320 0.7620; neighbours 2 Ge at 1.74–1.88 Å, 1 Ca at 2.26 Å
O ×4 at 0.1761 0.8638 0.2957; neighbours 2 Ge at 1.74–1.86 Å, 1 Ca at 2.28 Å
O ×4 at 0.1467 0.8017 0.7589; neighbours 2 Ge at 1.73–1.88 Å, 1 Ca at 2.34 Å
O ×4 at 0.1064 0.9699 0.1899; neighbours 2 Ge at 1.76 Å, 1 Ca at 3.01 Å
O ×4 at 0.3154 0.9939 0.2959; neighbours 2 Ge at 1.75–1.87 Å, 1 Ca at 2.33 Å
O ×4 at 0.7545 0.8969 0.7587; neighbours 2 Ge at 1.74–1.88 Å, 1 Ca at 2.30 Å
O ×4 at 0.0676 0.7889 0.2937; neighbours 2 Ge at 1.73–1.87 Å, 1 Ca at 2.35 Å
O ×4 at 0.0062 0.7285 0.8305; neighbours 1 B at 1.53 Å, 1 Ge at 1.73 Å, 2 Ca at 2.44–2.57 Å
O ×4 at 0.2607 0.7699 0.2036; neighbours 1 B at 1.53 Å, 1 Ge at 1.76 Å, 2 Ca at 2.47–2.58 Å
O ×2 at 0.5000 0.0000 0.1820; neighbours 2 Ge at 1.80 Å, 2 Ca at 3.01 Å
O ×4 at 0.1112 0.9007 0.7560; neighbours 2 Ge at 1.75–1.85 Å, 1 Ca at 2.47 Å
O ×4 at 0.0022 0.8822 0.2964; neighbours 2 Ge at 1.75–1.86 Å, 1 Ca at 2.44 Å
O ×4 at 0.8130 0.9349 0.2923; neighbours 2 Ge at 1.75–1.88 Å, 1 Ca at 2.46 Å
O ×4 at 0.7790 0.9955 0.7582; neighbours 2 Ge at 1.76–1.87 Å, 1 Ca at 2.40 Å
O ×4 at 0.3839 0.9349 0.8501; neighbours 1 B at 1.58 Å, 1 Ge at 1.75 Å, 2 Ca at 2.46–2.61 Å
O ×4 at 0.6452 0.9088 0.2943; neighbours 2 Ge at 1.74–1.87 Å, 1 Ca at 2.31 Å
O ×4 at 0.7477 0.8218 0.2004; neighbours 1 B at 1.56 Å, 1 Ge at 1.76 Å, 2 Ca at 2.39–2.45 Å
O ×4 at 0.8892 0.7817 0.2027; neighbours 1 B at 1.52 Å, 1 Ge at 1.76 Å, 2 Ca at 2.41–2.52 Å
O ×4 at 0.9432 0.9441 0.8615; neighbours 2 Ge at 1.75 Å, 1 Ca at 3.14 Å
O ×4 at 0.6030 0.8420 0.8365; neighbours 1 B at 1.53 Å, 1 Ge at 1.73 Å, 2 Ca at 2.37–2.63 Å
O ×4 at 0.2963 0.8575 0.8472; neighbours 1 B at 1.52 Å, 1 Ge at 1.75 Å, 2 Ca at 2.37–2.60 Å
O ×4 at 0.3882 0.0411 0.7547; neighbours 2 Ge at 1.75–1.91 Å, 1 Ca at 2.47 Å
O ×4 at 0.7992 0.7774 0.7643; neighbours 1 B at 1.38 Å, 3 Ca at 2.54–2.58 Å
O ×4 at 0.0254 0.6812 0.2806; neighbours 1 B at 1.39 Å, 3 Ca at 2.41–2.48 Å
O ×4 at 0.9499 0.6461 0.8665; neighbours 2 B at 1.45 Å, 2 Ca at 2.27–2.45 Å
O ×4 at 0.3708 0.8821 0.2904; neighbours 1 B at 1.39 Å, 3 Ca at 2.35–2.52 Å
Volume 928.9 Å³ per formula unit, formation energy −4954 kcal/mol

---

Tm2CdGe2
Space group P4/mbm (No. 127), 10 atoms in the conventional cell
Cell: a = 7.154 Å, c = 4.110 Å
Tm ×4 at 0.1767 0.6767 0.5000; neighbours 6 Ge at 2.88–3.00 Å, 4 Cd at 3.34 Å, 7 Tm at 3.58–4.11 Å
Cd ×2 at 0.0000 0.0000 0.0000; neighbours 4 Ge at 2.84 Å, 8 Tm at 3.34 Å
Ge ×4 at 0.6234 0.1234 0.0000; neighbours 1 Ge at 2.50 Å, 2 Cd at 2.84 Å, 6 Tm at 2.88–3.00 Å
Volume 105.2 Å³ per formula unit, formation energy −90 kcal/mol

---

Cd4ZrN4
Space group P-1 (No. 2), 18 atoms in the conventional cell
Cell: a = 5.901 Å, b = 5.928 Å, c = 8.839 Å, α = 81.12 °, β = 71.46 °, γ = 68.54 °
Zr ×2 at 0.6087 0.7241 0.2269; neighbours 4 N at 2.05–2.13 Å
Cd ×2 at 0.8289 0.7184 0.8025; neighbours 4 N at 2.16–2.38 Å
Cd ×2 at 0.2330 0.7555 0.0024; neighbours 4 N at 2.24–2.42 Å
Cd ×2 at 0.0430 0.7519 0.4255; neighbours 4 N at 2.30–2.41 Å
Cd ×2 at 0.5192 0.2542 0.4104; neighbours 4 N at 2.28–2.43 Å
N ×2 at 0.3116 0.9776 0.3899; neighbours 1 Zr at 2.13 Å, 5 Cd at 2.32–2.43 Å
N ×2 at 0.8187 0.8484 0.0208; neighbours 1 Zr at 2.05 Å, 3 Cd at 2.16–2.26 Å
N ×2 at 0.4437 0.4887 0.1902; neighbours 1 Zr at 2.08 Å, 4 Cd at 2.28–2.42 Å
N ×2 at 0.1712 0.4705 0.6249; neighbours 1 Zr at 2.06 Å, 4 Cd at 2.29–2.41 Å
Volume 136.3 Å³ per formula unit, formation energy −6 kcal/mol

---

ZnSnF6
Space group R-3 (No. 148), 24 atoms in the conventional cell
Cell: a = 5.123 Å, c = 13.880 Å
Zn ×3 at 0.6667 0.3333 0.8333; neighbours 6 F at 2.01 Å
Sn ×3 at 0.0000 0.0000 0.0000; neighbours 6 F at 1.95 Å
F ×18 at 0.6229 0.9948 0.7484; neighbours 1 Sn at 1.95 Å, 1 Zn at 2.01 Å
Volume 105.1 Å³ per formula unit, formation energy −498 kcal/mol

---

LiGd2RuO6
Space group P2_1/c (No. 14), 20 atoms in the conventional cell
Cell: a = 5.280 Å, b = 5.702 Å, c = 9.134 Å, β = 124.52 °
Li ×2 at 0.5000 0.5000 0.0000; neighbours 6 O at 2.01–2.13 Å
Gd ×4 at 0.7297 0.0772 0.2489; neighbours 9 O at 2.27–3.17 Å
Ru ×2 at 0.0000 0.5000 0.5000; neighbours 6 O at 1.94–1.96 Å
O ×4 at 0.8617 0.4634 0.2540; neighbours 1 Ru at 1.94 Å, 1 Li at 2.01 Å, 3 Gd at 2.27–3.17 Å
O ×4 at 0.6459 0.3184 0.4487; neighbours 1 Ru at 1.95 Å, 1 Li at 2.13 Å, 3 Gd at 2.30–2.59 Å
O ×4 at 0.7676 0.7928 0.4430; neighbours 1 Ru at 1.96 Å, 1 Li at 2.12 Å, 3 Gd at 2.33–2.65 Å
Volume 113.3 Å³ per formula unit, formation energy −618 kcal/mol

---

MgMn2Cr2O8
Space group Amm2 (No. 38), 26 atoms in the conventional cell
Cell: a = 6.339 Å, b = 5.671 Å, c = 8.746 Å
Mg ×2 at 0.0000 0.0000 0.3425; neighbours 4 O at 1.95–2.01 Å
Mn ×4 at 0.2534 0.0000 0.0024; neighbours 6 O at 2.11–2.19 Å
Cr ×2 at 0.0000 0.0000 0.6548; neighbours 4 O at 1.62–1.83 Å
Cr ×2 at 0.5000 0.0000 0.3582; neighbours 4 O at 1.69–1.74 Å
O ×4 at 0.2149 0.0000 0.7555; neighbours 1 Cr at 1.62 Å, 1 Mn at 2.17 Å
O ×4 at 0.2762 0.0000 0.2432; neighbours 1 Cr at 1.74 Å, 1 Mg at 1.95 Å, 1 Mn at 2.11 Å
O ×4 at 0.0000 0.2370 0.5127; neighbours 1 Cr at 1.83 Å, 1 Mg at 2.01 Å, 2 Mn at 2.19 Å
O ×4 at 0.5000 0.2494 0.4647; neighbours 1 Cr at 1.69 Å, 2 Mn at 2.14 Å
Volume 157.2 Å³ per formula unit, formation energy −613 kcal/mol

---

Cd4SiS6
Space group Cc (No. 9), 44 atoms in the conventional cell
Cell: a = 12.289 Å, b = 7.016 Å, c = 12.292 Å, β = 110.40 °
Cd ×4 at 0.4719 0.1060 0.6871; neighbours 4 S at 2.50–2.61 Å
Cd ×4 at 0.8141 0.0780 0.6922; neighbours 4 S at 2.53–2.56 Å
Cd ×4 at 0.6836 0.6964 0.8482; neighbours 4 S at 2.52–2.67 Å
Cd ×4 at 0.4998 0.6123 0.4999; neighbours 4 S at 2.51–2.60 Å
Si ×4 at 0.2484 0.2685 0.4376; neighbours 4 S at 2.10–2.13 Å
S ×4 at 0.6759 0.9876 0.9851; neighbours 1 Si at 2.10 Å, 2 Cd at 2.56–2.67 Å
S ×4 at 0.4307 0.2601 0.4870; neighbours 1 Si at 2.11 Å, 2 Cd at 2.57–2.60 Å
S ×4 at 0.8670 0.7702 0.8060; neighbours 4 Cd at 2.51–2.54 Å
S ×4 at 0.6738 0.2759 0.7557; neighbours 1 Si at 2.12 Å, 2 Cd at 2.54–2.61 Å
S ×4 at 0.2061 0.9742 0.0191; neighbours 1 Si at 2.13 Å, 2 Cd at 2.54–2.55 Å
S ×4 at 0.4930 0.2489 0.1859; neighbours 4 Cd at 2.50–2.54 Å
Volume 248.3 Å³ per formula unit, formation energy −208 kcal/mol

---

LiAg2F4
Space group C2/c (No. 15), 28 atoms in the conventional cell
Cell: a = 8.999 Å, b = 9.061 Å, c = 6.097 Å, β = 129.96 °
Li ×4 at 0.0000 0.3944 0.7500; neighbours 4 F at 1.91–1.93 Å
Ag ×4 at 0.0000 0.0000 0.0000; neighbours 6 F at 2.37–2.56 Å
Ag ×4 at 0.2500 0.7500 0.0000; neighbours 6 F at 2.08–2.61 Å
F ×8 at 0.0406 0.2593 0.5481; neighbours 1 Li at 1.93 Å, 3 Ag at 2.09–2.61 Å
F ×8 at 0.7208 0.0216 0.9599; neighbours 1 Li at 1.91 Å, 3 Ag at 2.08–2.56 Å
Volume 95.3 Å³ per formula unit, formation energy −266 kcal/mol

---

Relaxed crystal structure (±0.7 kcal/mol per atom)

### SiO2
Space group P1 (No. 1), 12 atoms in the conventional cell
Cell: a = 5.119 Å, b = 5.482 Å, c = 6.401 Å, α = 109.10 °, β = 90.93 °, γ = 97.17 °
Si ×1 at 0.6871 0.7738 0.7511; neighbours 4 O at 1.62–1.64 Å
Si ×1 at 0.9456 0.3034 0.7956; neighbours 4 O at 1.61–1.63 Å
Si ×1 at 0.8407 0.8976 0.3520; neighbours 4 O at 1.59–1.63 Å
Si ×1 at 0.3131 0.7331 0.0446; neighbours 4 O at 1.60–1.64 Å
O ×1 at 0.9463 0.1818 0.5287; neighbours 2 Si at 1.62 Å
O ×1 at 0.8301 0.0676 0.8805; neighbours 2 Si at 1.61 Å
O ×1 at 0.7591 0.7057 0.4953; neighbours 2 Si at 1.62 Å
O ×1 at 0.5718 0.8644 0.2071; neighbours 2 Si at 1.60 Å
O ×1 at 0.0762 0.8424 0.1904; neighbours 2 Si at 1.59 Å
O ×1 at 0.2217 0.4193 0.9434; neighbours 2 Si at 1.62 Å
O ×1 at 0.3804 0.7946 0.8152; neighbours 2 Si at 1.64 Å
O ×1 at 0.7753 0.5439 0.8324; neighbours 2 Si at 1.62 Å
Volume 42.0 Å³ per formula unit, formation energy -210 kcal/mol